Relaxed crystal structures (calculated, from a machine-learned potential, ±1.2 kcal/mol per atom)

CaRe2Si
Space group Fm-3m (No. 225), 16 atoms in the conventional cell
Cell: a = 6.282 Å
Ca ×4 at 0.0000 0.0000 0.0000; neighbours 8 Re at 2.72 Å, 6 Si at 3.14 Å
Re ×8 at 0.2500 0.7500 0.7500; neighbours 4 Si at 2.72 Å, 4 Ca at 2.72 Å, 6 Re at 3.14 Å
Si ×4 at 0.0000 0.0000 0.5000; neighbours 8 Re at 2.72 Å, 6 Ca at 3.14 Å
Volume 62.0 Å³ per formula unit, formation energy 86 kcal/mol
Same arrangement of atoms: Li2IrSn, Sc2IrRh, Pd2CdHg, LiLu2Ru

---

Rb2B4GeO9
Space group P2_1 (No. 4), 64 atoms in the conventional cell
Cell: a = 6.565 Å, b = 9.905 Å, c = 13.129 Å, β = 90.40 °
Rb ×2 at 0.7792 0.6245 0.1185; neighbours 9 O at 2.78–3.33 Å
Rb ×2 at 0.2541 0.3429 0.1156; neighbours 10 O at 2.98–3.70 Å
Rb ×2 at 0.7720 0.8464 0.3646; neighbours 11 O at 3.00–3.43 Å
Rb ×2 at 0.7060 0.5681 0.6263; neighbours 9 O at 2.74–3.62 Å
Ge ×2 at 0.2583 0.8519 0.1298; neighbours 4 O at 1.73–1.76 Å
Ge ×2 at 0.7560 0.3422 0.3837; neighbours 4 O at 1.73–1.75 Å
B ×2 at 0.5986 0.0152 0.1620; neighbours 4 O at 1.44–1.51 Å
B ×2 at 0.3447 0.6780 0.4559; neighbours 4 O at 1.43–1.50 Å
B ×2 at 0.9314 0.0187 0.0926; neighbours 4 O at 1.44–1.50 Å
B ×2 at 0.1928 0.6773 0.2923; neighbours 4 O at 1.44–1.51 Å
B ×2 at 0.4953 0.5401 0.3238; neighbours 3 O at 1.36–1.39 Å
B ×2 at 0.6619 0.1565 0.0155; neighbours 3 O at 1.36 Å
B ×2 at 0.9554 0.0381 0.5748; neighbours 3 O at 1.36–1.39 Å
B ×2 at 0.8660 0.1506 0.2450; neighbours 3 O at 1.36–1.39 Å
O ×2 at 0.9322 0.2472 0.3142; neighbours 1 B at 1.39 Å, 1 Ge at 1.75 Å, 2 Rb at 3.06–3.50 Å
O ×2 at 0.4112 0.7567 0.0472; neighbours 1 B at 1.37 Å, 1 Ge at 1.76 Å, 2 Rb at 2.90–3.19 Å
O ×2 at 0.5805 0.2589 0.4583; neighbours 1 B at 1.46 Å, 1 Ge at 1.73 Å, 2 Rb at 2.88–3.40 Å
O ×2 at 0.9158 0.4388 0.4620; neighbours 1 B at 1.39 Å, 1 Ge at 1.75 Å, 2 Rb at 2.87–3.19 Å
O ×2 at 0.0992 0.9432 0.0491; neighbours 1 B at 1.45 Å, 1 Ge at 1.74 Å, 2 Rb at 2.95–3.31 Å
O ×2 at 0.6189 0.4345 0.2922; neighbours 1 B at 1.39 Å, 1 Ge at 1.75 Å, 2 Rb at 3.14–3.44 Å
O ×2 at 0.1075 0.7560 0.2099; neighbours 1 B at 1.44 Å, 1 Ge at 1.73 Å, 2 Rb at 2.78–3.14 Å
O ×2 at 0.4351 0.9363 0.2045; neighbours 1 B at 1.44 Å, 1 Ge at 1.73 Å, 2 Rb at 2.74–3.17 Å
O ×2 at 0.7664 0.9346 0.1262; neighbours 2 B at 1.44 Å, 3 Rb at 3.07–3.30 Å
O ×2 at 0.2668 0.7596 0.3747; neighbours 2 B at 1.43 Å, 3 Rb at 3.06–3.43 Å
O ×2 at 0.5195 0.5936 0.4190; neighbours 2 B at 1.37–1.50 Å, 2 Rb at 2.99–3.09 Å
O ×2 at 0.0237 0.5871 0.3291; neighbours 2 B at 1.36–1.51 Å, 2 Rb at 3.09–3.21 Å
O ×2 at 0.1871 0.5817 0.4933; neighbours 2 B at 1.36–1.49 Å, 2 Rb at 3.00–3.62 Å
O ×2 at 0.6707 0.1061 0.2475; neighbours 2 B at 1.36–1.51 Å, 2 Rb at 3.01–3.07 Å
O ×2 at 0.0087 0.1046 0.1791; neighbours 2 B at 1.36–1.50 Å, 2 Rb at 2.98–3.18 Å
O ×2 at 0.3575 0.5852 0.2542; neighbours 2 B at 1.36–1.50 Å, 2 Rb at 3.08–3.33 Å
O ×2 at 0.5207 0.1044 0.0799; neighbours 2 B at 1.36–1.48 Å, 2 Rb at 2.98–3.26 Å
O ×2 at 0.8587 0.1138 0.0111; neighbours 2 B at 1.36–1.50 Å, 3 Rb at 2.93–3.70 Å
Volume 213.4 Å³ per formula unit, formation energy -945 kcal/mol

---

CuYO3
Space group Pnma (No. 62), 20 atoms in the conventional cell
Cell: a = 6.236 Å, b = 6.912 Å, c = 5.187 Å
Y ×4 at 0.3942 0.7500 0.5238; neighbours 8 O at 2.29–2.47 Å
Cu ×4 at 0.0000 0.5000 0.5000; neighbours 6 O at 1.83–2.44 Å
O ×8 at 0.8467 0.4495 0.2066; neighbours 2 Cu at 1.83–2.44 Å, 3 Y at 2.33–2.47 Å
O ×4 at 0.9542 0.2500 0.6224; neighbours 2 Cu at 1.86 Å, 2 Y at 2.29 Å
Volume 55.9 Å³ per formula unit, formation energy -267 kcal/mol

---

Nd2In3Sn3
Space group Pmmm (No. 47), 8 atoms in the conventional cell
Cell: a = 4.651 Å, b = 4.738 Å, c = 9.131 Å
Nd ×2 at 0.5000 0.5000 0.2466; neighbours 6 Sn at 3.24–3.28 Å, 6 In at 3.31 Å, 6 Nd at 4.50–4.74 Å
In ×2 at 0.0000 0.0000 0.2535; neighbours 2 In at 3.24 Å, 6 Sn at 3.27–3.31 Å, 4 Nd at 3.32 Å
In ×1 at 0.5000 0.0000 0.5000; neighbours 4 In at 3.24 Å, 4 Nd at 3.31 Å, 4 Sn at 3.32 Å
Sn ×1 at 0.5000 0.0000 0.0000; neighbours 4 Nd at 3.27 Å, 4 In at 3.28 Å, 4 Sn at 3.32 Å
Sn ×1 at 0.0000 0.5000 0.5000; neighbours 8 In at 3.27–3.32 Å, 4 Nd at 3.28 Å
Sn ×1 at 0.0000 0.5000 0.0000; neighbours 4 Nd at 3.24 Å, 4 In at 3.31 Å, 4 Sn at 3.32 Å
Volume 201.2 Å³ per formula unit, formation energy -116 kcal/mol

---

Mg6HfVO8
Space group Amm2 (No. 38), 32 atoms in the conventional cell
Cell: a = 8.565 Å, b = 6.052 Å, c = 5.974 Å
Hf ×2 at 0.0000 0.5000 0.9711; neighbours 6 O at 2.14–2.22 Å
Mg ×2 at 0.5000 0.5000 0.5000; neighbours 6 O at 2.07–2.13 Å
Mg ×2 at 0.5000 0.5000 0.9984; neighbours 6 O at 2.07–2.13 Å
Mg ×8 at 0.7443 0.2521 0.2485; neighbours 6 O at 2.09–2.20 Å
V ×2 at 0.0000 0.5000 0.5352; neighbours 6 O at 2.12–2.23 Å
O ×4 at 0.7411 0.5000 0.4990; neighbours 5 Mg at 2.07–2.13 Å, 1 V at 2.23 Å
O ×4 at 0.7412 0.5000 0.0002; neighbours 5 Mg at 2.07–2.14 Å, 1 Hf at 2.22 Å
O ×4 at 0.0000 0.2783 0.2503; neighbours 2 V at 2.12–2.17 Å, 2 Hf at 2.14 Å, 2 Mg at 2.20 Å
O ×4 at 0.5000 0.2504 0.2493; neighbours 6 Mg at 2.09–2.13 Å
Volume 154.8 Å³ per formula unit, formation energy -1020 kcal/mol

---

MgFe2Ta2O8
Space group Cm (No. 8), 26 atoms in the conventional cell
Cell: a = 10.041 Å, b = 6.553 Å, c = 5.971 Å, β = 122.68 °
Mg ×2 at 0.1957 0.0000 0.4517; neighbours 4 O at 1.93–2.00 Å
Ta ×2 at 0.5202 0.0000 0.7910; neighbours 6 O at 1.89–2.14 Å, 1 Fe at 2.81 Å
Ta ×2 at 0.9254 0.0000 0.9219; neighbours 5 O at 1.86–1.99 Å
Fe ×2 at 0.5064 0.0000 0.2485; neighbours 6 O at 2.02–2.39 Å, 1 Ta at 2.81 Å
Fe ×2 at 0.9083 0.0000 0.4191; neighbours 5 O at 1.89–2.22 Å
O ×4 at 0.4982 0.6910 0.7612; neighbours 2 Ta at 1.94–2.03 Å, 1 Fe at 2.14 Å
O ×4 at 0.5100 0.6848 0.2351; neighbours 1 Ta at 1.99 Å, 1 Mg at 2.00 Å, 2 Fe at 2.07–2.22 Å
O ×2 at 0.6880 0.0000 0.1643; neighbours 2 Fe at 1.89–2.14 Å, 1 Ta at 1.94 Å
O ×2 at 0.7052 0.0000 0.7136; neighbours 2 Ta at 1.86–2.14 Å, 1 Fe at 2.39 Å
O ×2 at 0.3732 0.0000 0.4088; neighbours 1 Mg at 1.93 Å, 1 Ta at 1.94 Å, 1 Fe at 2.02 Å
O ×2 at 0.3456 0.0000 0.8307; neighbours 1 Ta at 1.89 Å, 1 Mg at 1.93 Å, 1 Fe at 2.12 Å
Volume 165.3 Å³ per formula unit, formation energy -713 kcal/mol

* * *

### LiCrP2O7
Space group P2_1/c (No. 14), 44 atoms in the conventional cell
Cell: a = 5.043 Å, b = 13.784 Å, c = 9.338 Å, β = 122.13 °
Li ×4 at 0.9575 0.3637 0.3822; neighbours 4 O at 1.84–2.14 Å
Cr ×4 at 0.9965 0.6751 0.2429; neighbours 5 O at 1.90–1.98 Å
P ×4 at 0.4836 0.4570 0.7324; neighbours 4 O at 1.47–1.64 Å
P ×4 at 0.2910 0.8185 0.5179; neighbours 4 O at 1.51–1.58 Å
O ×4 at 0.7219 0.0685 0.1830; neighbours 1 P at 1.54 Å, 1 Cr at 1.90 Å
O ×4 at 0.6042 0.7811 0.5554; neighbours 1 P at 1.51 Å, 1 Cr at 1.91 Å
O ×4 at 0.2092 0.3841 0.6480; neighbours 1 P at 1.54 Å, 1 Cr at 1.98 Å, 1 Li at 2.12 Å
O ×4 at 0.6050 0.4404 0.2854; neighbours 1 P at 1.47 Å, 1 Li at 1.84 Å
O ×4 at 0.3313 0.9302 0.5653; neighbours 2 P at 1.58–1.64 Å
O ×4 at 0.1867 0.7698 0.6259; neighbours 1 P at 1.52 Å, 1 Cr at 1.95 Å, 1 Li at 1.96 Å
O ×4 at 0.0462 0.8063 0.3312; neighbours 1 P at 1.52 Å, 1 Cr at 1.95 Å, 1 Li at 2.14 Å
Volume 137.4 Å³ per formula unit, formation energy -614 kcal/mol

### V2N3
Space group P-3m1 (No. 164), 5 atoms in the conventional cell
Cell: a = 2.800 Å, c = 6.224 Å
V ×2 at 0.6667 0.3333 0.3015; neighbours 6 N at 2.02–2.03 Å, 6 V at 2.80 Å
N ×1 at 0.0000 0.0000 0.5000; neighbours 6 V at 2.03 Å
N ×2 at 0.0000 0.0000 0.1071; neighbours 1 N at 1.33 Å, 3 V at 2.02 Å
Volume 42.3 Å³ per formula unit, formation energy -84 kcal/mol

### Cs2ReCl3O3
Space group Pnma (No. 62), 36 atoms in the conventional cell
Cell: a = 10.424 Å, b = 6.882 Å, c = 12.466 Å
Cs ×4 at 0.1574 0.7500 0.5898; neighbours 3 O at 3.06–3.18 Å, 9 Cl at 3.41–3.97 Å
Cs ×4 at 0.4642 0.7500 0.3194; neighbours 6 O at 3.10–3.48 Å, 5 Cl at 3.41–3.51 Å
Re ×4 at 0.1856 0.7500 0.9339; neighbours 3 O at 1.72 Å, 3 Cl at 2.50–2.53 Å
Cl ×4 at 0.3804 0.7500 0.0553; neighbours 1 Re at 2.53 Å, 4 Cs at 3.41–3.49 Å
Cl ×8 at 0.3224 0.5165 0.8312; neighbours 1 Re at 2.50 Å, 5 Cs at 3.44–3.97 Å
O ×4 at 0.0818 0.7500 0.8267; neighbours 1 Re at 1.72 Å, 3 Cs at 3.06–3.48 Å
O ×8 at 0.1343 0.5533 0.0082; neighbours 1 Re at 1.72 Å, 3 Cs at 3.10–3.31 Å
Volume 223.6 Å³ per formula unit, formation energy -375 kcal/mol

### Na6Zn4SiS5O24
Space group P1 (No. 1), 120 atoms in the conventional cell
Cell: a = 8.775 Å, b = 8.788 Å, c = 21.511 Å, α = 93.36 °, β = 90.79 °, γ = 118.57 °
Na: neighbours 5 to 9 O at 2.24–3.04 Å
Zn: neighbours 4 to 6 O at 1.86–2.34 Å
Si: neighbours 4 O at 1.61–1.64 Å
S: neighbours 4 O at 1.45–1.54 Å
O: neighbours 0 to 1 Si at 1.61–1.64 Å, 0 to 2 Zn at 1.86–2.34 Å, 0 to 3 Na at 2.24–3.04 Å, 0 to 1 S at 1.45–1.54 Å
Volume 484.3 Å³ per formula unit, formation energy -1823 kcal/mol

### LiFeF4
Space group P3_1 (No. 144), 36 atoms in the conventional cell
Cell: a = 7.684 Å, c = 7.605 Å
Li ×3 at 0.9395 0.8058 0.0555; neighbours 5 F at 1.88–2.00 Å
Li ×3 at 0.0044 0.3661 0.0007; neighbours 5 F at 1.90–2.18 Å
Fe ×3 at 0.1373 0.6746 0.3667; neighbours 6 F at 1.88–2.02 Å
Fe ×3 at 0.4172 0.2451 0.0682; neighbours 6 F at 1.89–1.99 Å
F ×3 at 0.2823 0.7031 0.1508; neighbours 2 Fe at 1.93 Å
F ×3 at 0.4036 0.0131 0.9404; neighbours 2 Fe at 1.99–2.02 Å, 1 Li at 2.10 Å
F ×3 at 0.0839 0.7162 0.6148; neighbours 2 Fe at 1.93–1.99 Å, 1 Li at 2.18 Å
F ×3 at 0.2999 0.2168 0.6284; neighbours 1 Fe at 1.88 Å, 2 Li at 1.97–2.00 Å
F ×3 at 0.1522 0.0522 0.1361; neighbours 2 Li at 1.88–2.00 Å, 1 Fe at 1.89 Å
F ×3 at 0.4168 0.3795 0.2760; neighbours 1 Fe at 1.89 Å, 2 Li at 1.90–2.00 Å
F ×3 at 0.3071 0.9539 0.4014; neighbours 1 Fe at 1.89 Å, 2 Li at 1.97–2.06 Å
F ×3 at 0.6022 0.3811 0.8704; neighbours 2 Fe at 1.95–1.97 Å
Volume 64.8 Å³ per formula unit, formation energy -376 kcal/mol

### Li3Ni2TiO6
Space group P-1 (No. 2), 24 atoms in the conventional cell
Cell: a = 5.785 Å, b = 5.791 Å, c = 6.535 Å, α = 102.88 °, β = 102.78 °, γ = 90.03 °
Li ×1 at 0.5000 0.5000 0.0000; neighbours 6 O at 2.08–2.15 Å
Li ×1 at 0.0000 0.5000 0.0000; neighbours 6 O at 2.09–2.14 Å
Li ×2 at 0.6617 0.1751 0.6553; neighbours 6 O at 1.99–2.14 Å
Li ×2 at 0.1658 0.1730 0.6499; neighbours 6 O at 2.06–2.24 Å
Ti ×1 at 0.5000 0.0000 0.0000; neighbours 6 O at 1.95–1.97 Å, 2 Ti at 2.89 Å
Ti ×1 at 0.0000 0.0000 0.0000; neighbours 6 O at 1.95–1.98 Å, 2 Ti at 2.89 Å
Ni ×2 at 0.6630 0.6625 0.6642; neighbours 6 O at 1.88–2.20 Å
Ni ×2 at 0.8317 0.3407 0.3374; neighbours 6 O at 2.02–2.10 Å
O ×2 at 0.4338 0.9061 0.6861; neighbours 2 Ni at 1.94–2.05 Å, 1 Ti at 1.95 Å, 3 Li at 2.11–2.20 Å
O ×2 at 0.9046 0.9053 0.6821; neighbours 2 Ni at 1.95–2.09 Å, 1 Ti at 1.98 Å, 3 Li at 2.06–2.24 Å
O ×2 at 0.5654 0.5666 0.3338; neighbours 3 Ni at 1.88–2.05 Å, 3 Li at 1.99–2.13 Å
O ×2 at 0.0999 0.5639 0.3355; neighbours 3 Ni at 1.90–2.03 Å, 3 Li at 2.03–2.17 Å
O ×2 at 0.7492 0.2284 0.9995; neighbours 2 Ti at 1.96 Å, 1 Ni at 2.10 Å, 3 Li at 2.13 Å
O ×2 at 0.2435 0.2238 0.9827; neighbours 2 Ti at 1.95–1.97 Å, 3 Li at 2.07–2.15 Å, 1 Ni at 2.20 Å
Volume 103.9 Å³ per formula unit, formation energy -591 kcal/mol

### CaMg6CrO8
Space group P4/mmm (No. 123), 16 atoms in the conventional cell
Cell: a = 4.350 Å, c = 8.488 Å
Ca ×1 at 0.5000 0.5000 0.0000; neighbours 6 O at 2.17–2.23 Å
Mg ×1 at 0.0000 0.0000 0.0000; neighbours 6 O at 2.13–2.17 Å
Mg ×1 at 0.0000 0.0000 0.5000; neighbours 6 O at 2.12–2.17 Å
Mg ×4 at 0.5000 0.0000 0.2564; neighbours 6 O at 2.07–2.18 Å
Cr ×1 at 0.5000 0.5000 0.5000; neighbours 6 O at 2.01–2.17 Å
O ×2 at 0.5000 0.5000 0.2628; neighbours 1 Cr at 2.01 Å, 4 Mg at 2.18 Å, 1 Ca at 2.23 Å
O ×2 at 0.0000 0.0000 0.2508; neighbours 6 Mg at 2.12–2.18 Å
O ×2 at 0.5000 0.0000 0.0000; neighbours 2 Ca at 2.17 Å, 4 Mg at 2.17 Å
O ×2 at 0.5000 0.0000 0.5000; neighbours 4 Mg at 2.07–2.17 Å, 2 Cr at 2.17 Å
Volume 160.6 Å³ per formula unit, formation energy -1060 kcal/mol
Same arrangement of atoms: Mg6ZnCrO8, Mg6CoNiO8, CaMg6CuO8, Mg6FeVO8

### LiNiPO4
Space group P2_1/c (No. 14), 84 atoms in the conventional cell
Cell: a = 8.884 Å, b = 7.194 Å, c = 16.211 Å, β = 122.46 °
Li ×4 at 0.0432 0.7420 0.1114; neighbours 4 O at 1.90–2.03 Å
Li ×4 at 0.6770 0.8258 0.7557; neighbours 4 O at 1.87–2.11 Å
Li ×4 at 0.3666 0.8709 0.4388; neighbours 5 O at 1.98–2.36 Å
Ni ×4 at 0.3014 0.0724 0.5674; neighbours 5 O at 1.94–2.29 Å
Ni ×4 at 0.6426 0.0799 0.9111; neighbours 5 O at 1.91–2.18 Å
Ni ×4 at 0.9655 0.0680 0.2387; neighbours 5 O at 1.99–2.11 Å
P ×4 at 0.9866 0.3088 0.0834; neighbours 4 O at 1.53–1.56 Å
P ×4 at 0.6133 0.2174 0.7137; neighbours 4 O at 1.52–1.56 Å
P ×4 at 0.2993 0.3173 0.4076; neighbours 4 O at 1.49–1.57 Å
O ×4 at 0.9569 0.5170 0.8529; neighbours 1 P at 1.53 Å, 1 Li at 1.95 Å, 1 Ni at 1.99 Å
O ×4 at 0.6034 0.6631 0.6461; neighbours 1 P at 1.53 Å, 1 Li at 1.93 Å, 1 Ni at 1.95 Å
O ×4 at 0.9226 0.6973 0.9749; neighbours 1 P at 1.54 Å, 1 Li at 1.90 Å, 1 Ni at 1.94 Å
O ×4 at 0.2582 0.7193 0.3157; neighbours 1 P at 1.52 Å, 1 Ni at 2.01 Å, 1 Li at 2.01 Å
O ×4 at 0.3624 0.1369 0.4694; neighbours 1 P at 1.55 Å, 2 Li at 1.98–2.04 Å, 1 Ni at 1.99 Å
O ×4 at 0.5513 0.0213 0.6691; neighbours 1 P at 1.55 Å, 2 Li at 1.87–2.36 Å, 1 Ni at 1.96 Å
O ×4 at 0.7053 0.2095 0.8247; neighbours 1 P at 1.53 Å, 1 Li at 1.92 Å, 1 Ni at 1.99 Å
O ×4 at 0.0448 0.1364 0.1490; neighbours 1 P at 1.53 Å, 1 Ni at 1.99 Å, 1 Li at 2.11 Å
O ×4 at 0.3194 0.4792 0.4705; neighbours 1 P at 1.49 Å, 1 Ni at 1.91 Å
O ×4 at 0.7817 0.3177 0.0057; neighbours 1 P at 1.56 Å, 1 Li at 1.99 Å, 2 Ni at 2.09–2.18 Å
O ×4 at 0.0964 0.3013 0.3258; neighbours 1 P at 1.57 Å, 1 Li at 2.03 Å, 2 Ni at 2.10 Å
O ×4 at 0.4345 0.3270 0.6650; neighbours 1 P at 1.56 Å, 1 Li at 2.00 Å, 2 Ni at 2.10–2.29 Å
Volume 72.9 Å³ per formula unit, formation energy -360 kcal/mol